Relaxed crystal structure (computed, machine-learned potential, ±0.03 eV/atom)

RbTaGeO5
Space group P2_12_12_1 (No. 19), 96 atoms in the conventional cell
Cell: a = 7.401 Å, b = 10.299 Å, c = 20.605 Å
Rb ×4 at 0.2624 0.8806 0.8523
Rb ×4 at 0.2453 0.1619 0.6566
Rb ×4 at 0.1711 0.8859 0.5115
Ta ×4 at 0.2664 0.5193 0.9002
Ta ×4 at 0.5093 0.7600 0.9989
Ta ×4 at 0.2181 0.5148 0.5747
Ge ×4 at 0.4740 0.7583 0.6465
Ge ×4 at 0.2066 0.6186 0.7317
Ge ×4 at 0.1067 0.2166 0.8511
O ×4 at 0.0720 0.5948 0.0619
O ×4 at 0.2353 0.5904 0.8124
O ×4 at 0.9863 0.6174 0.5909
O ×4 at 0.9850 0.6811 0.7258
O ×4 at 0.3601 0.6847 0.5837
O ×4 at 0.3495 0.7534 0.7187
O ×4 at 0.2442 0.8155 0.0024
O ×4 at 0.4306 0.6565 0.9231
O ×4 at 0.7094 0.9375 0.5148
O ×4 at 0.0603 0.6163 0.9308
O ×4 at 0.6692 0.6645 0.6600
O ×4 at 0.2441 0.4993 0.6744
O ×4 at 0.5175 0.9185 0.6311
O ×4 at 0.0935 0.3764 0.8730
O ×4 at 0.4349 0.6334 0.0666
Volume 130.9 Å³ per formula unit, formation energy -2.573 eV/atom